# Relaxed crystal structure (computed, ±0.05 eV/atom)

Mg2H7PO8
Space group P2_1/c (No. 14), 72 atoms in the conventional cell
Cell: a = 4.692 Å, b = 12.859 Å, c = 10.386 Å, β = 104.67 °
Mg ×4; neighbours 6 O at 2.04–2.19 Å
Mg ×4; neighbours 6 O at 2.03–2.24 Å
P ×4; neighbours 4 O at 1.54 Å
H ×4; neighbours 1 O at 0.96 Å
H ×4; neighbours 1 O at 0.99 Å
H ×4; neighbours 1 O at 0.99 Å
H ×4; neighbours 1 O at 0.98 Å
H ×4; neighbours 1 O at 0.97 Å
H ×4; neighbours 1 O at 0.98 Å
H ×4; neighbours 1 O at 0.98 Å
O ×4; neighbours 1 P at 1.54 Å, 1 Mg at 2.07 Å
O ×4; neighbours 1 P at 1.54 Å, 1 Mg at 2.03 Å
O ×4; neighbours 1 P at 1.54 Å, 2 Mg at 2.09 Å
O ×4; neighbours 1 P at 1.54 Å, 1 Mg at 2.04 Å
O ×4; neighbours 1 H at 0.96 Å, 3 Mg at 2.04–2.06 Å
O ×4; neighbours 2 H at 0.99 Å, 2 Mg at 2.19–2.24 Å
O ×4; neighbours 2 H at 0.97 Å, 1 Mg at 2.04 Å
O ×4; neighbours 2 H at 0.98 Å, 1 Mg at 2.06 Å
Volume 151.5 Å³ per formula unit, formation energy −1.935 eV/atom